## Relaxed crystal structures (calculated, from a machine-learned potential, ±0.07 eV/atom)

NdMoO5
Space group P2_1/c (No. 14), 28 atoms in the conventional cell
Cell: a = 5.360 Å, b = 12.704 Å, c = 6.990 Å, β = 117.02 °
Nd ×4 at 0.3441 0.0656 0.7177; neighbours 8 O at 2.32–2.48 Å
Mo ×4 at 0.0914 0.3676 0.6516; neighbours 5 O at 1.73–2.65 Å
O ×4 at 0.5387 0.4447 0.9814; neighbours 1 O at 1.52 Å, 2 Nd at 2.32–2.34 Å, 1 Mo at 2.65 Å
O ×4 at 0.0179 0.9245 0.6617; neighbours 1 Mo at 1.81 Å, 2 Nd at 2.41–2.48 Å
O ×4 at 0.2864 0.4458 0.5437; neighbours 1 Mo at 1.83 Å, 2 Nd at 2.44 Å
O ×4 at 0.2498 0.2469 0.7522; neighbours 1 Mo at 1.74 Å, 1 Nd at 2.39 Å
O ×4 at 0.2148 0.6630 0.5749; neighbours 1 Mo at 1.73 Å, 1 Nd at 2.47 Å
Volume 106.0 Å³ per formula unit, formation energy -2.553 eV/atom

---

Mg4Ir7As6
Space group Im-3m (No. 229), 34 atoms in the conventional cell
Cell: a = 8.072 Å
Mg ×8 at 0.7500 0.7500 0.7500; neighbours 8 Ir at 2.85–3.50 Å, 6 As at 2.90 Å
As ×12 at 0.5000 0.8137 0.5000; neighbours 5 Ir at 2.52 Å, 4 Mg at 2.90 Å
Ir ×2 at 0.0000 0.0000 0.0000; neighbours 6 As at 2.53 Å, 8 Mg at 3.50 Å
Ir ×12 at 0.0000 0.5000 0.7500; neighbours 4 As at 2.52 Å, 4 Ir at 2.85 Å, 4 Mg at 2.85 Å
Volume 263.0 Å³ per formula unit, formation energy -0.480 eV/atom

---

RhZn3
Space group I4/mmm (No. 139), 8 atoms in the conventional cell
Cell: a = 3.676 Å, c = 8.066 Å
Zn ×4 at 0.0000 0.5000 0.2500; neighbours 8 Zn at 2.60–2.73 Å, 4 Rh at 2.73 Å
Zn ×2 at 0.5000 0.5000 0.0000; neighbours 4 Rh at 2.60 Å, 8 Zn at 2.73 Å
Rh ×2 at 0.0000 0.0000 0.0000; neighbours 12 Zn at 2.60–2.73 Å
Volume 54.5 Å³ per formula unit, formation energy -0.359 eV/atom

---

Sr2HgSb
Space group I4/mmm (No. 139), 8 atoms in the conventional cell
Cell: a = 5.519 Å, c = 8.200 Å
Sr ×4 at 0.0000 0.5000 0.2500; neighbours 4 Sb at 3.44 Å, 4 Hg at 3.44 Å, 6 Sr at 3.90–4.10 Å
Hg ×2 at 0.5000 0.5000 0.0000; neighbours 8 Sr at 3.44 Å
Sb ×2 at 0.5000 0.5000 0.5000; neighbours 8 Sr at 3.44 Å
Volume 124.9 Å³ per formula unit, formation energy -0.854 eV/atom

---

PaTc2Ge
Space group Fm-3m (No. 225), 16 atoms in the conventional cell
Cell: a = 6.478 Å
Pa ×4 at 0.5000 0.5000 0.0000; neighbours 8 Tc at 2.80 Å, 6 Ge at 3.24 Å, 12 Pa at 4.58 Å
Tc ×8 at 0.2500 0.7500 0.7500; neighbours 4 Ge at 2.80 Å, 4 Pa at 2.80 Å, 6 Tc at 3.24 Å
Ge ×4 at 0.5000 0.5000 0.5000; neighbours 8 Tc at 2.80 Å, 6 Pa at 3.24 Å
Volume 67.9 Å³ per formula unit, formation energy -0.297 eV/atom

---

Tl2Mo9S11
Space group R-3c (No. 167), 132 atoms in the conventional cell
Cell: a = 9.247 Å, c = 35.434 Å
Tl ×12 at 0.0000 0.0000 0.5519; neighbours 7 S at 2.93–3.39 Å
Mo ×18 at 0.1654 0.6667 0.4167; neighbours 4 S at 2.43–2.47 Å, 6 Mo at 2.68–2.76 Å
Mo ×36 at 0.1736 0.4965 0.3534; neighbours 5 S at 2.40–2.61 Å, 4 Mo at 2.65–2.76 Å
S ×18 at 0.0253 0.3586 0.4167; neighbours 4 Mo at 2.47–2.61 Å, 2 Tl at 3.39 Å
S ×36 at 0.0146 0.6397 0.3586; neighbours 4 Mo at 2.43–2.49 Å, 1 Tl at 3.19 Å
S ×12 at 0.0000 0.0000 0.6346; neighbours 3 Mo at 2.40 Å, 1 Tl at 2.93 Å
Volume 437.3 Å³ per formula unit, formation energy -0.684 eV/atom

---

Ba5Si2N6
Space group P2_12_12_1 (No. 19), 52 atoms in the conventional cell
Cell: a = 6.128 Å, b = 10.290 Å, c = 15.255 Å
Ba ×4 at 0.3404 0.5381 0.8192; neighbours 8 N at 2.77–3.47 Å
Ba ×4 at 0.4108 0.8656 0.0103; neighbours 5 N at 2.61–3.62 Å
Ba ×4 at 0.4251 0.4677 0.0988; neighbours 6 N at 2.66–3.35 Å
Ba ×4 at 0.4225 0.2020 0.9339; neighbours 6 N at 2.63–3.21 Å
Ba ×4 at 0.6718 0.2553 0.2691; neighbours 7 N at 2.69–3.27 Å
Si ×4 at 0.1921 0.1345 0.3054; neighbours 4 N at 1.75–1.83 Å, 1 Si at 2.54 Å
Si ×4 at 0.3083 0.1187 0.1460; neighbours 4 N at 1.75–1.82 Å, 1 Si at 2.54 Å
N ×4 at 0.0510 0.5734 0.1503; neighbours 1 Si at 1.75 Å, 5 Ba at 2.66–3.21 Å
N ×4 at 0.9427 0.8237 0.6051; neighbours 1 Si at 1.75 Å, 6 Ba at 2.63–3.62 Å
N ×4 at 0.1467 0.9822 0.7426; neighbours 2 Si at 1.82 Å, 5 Ba at 2.71–3.33 Å
N ×4 at 0.1426 0.0579 0.0621; neighbours 1 Si at 1.75 Å, 5 Ba at 2.69–2.99 Å
N ×4 at 0.1593 0.2371 0.2117; neighbours 2 Si at 1.79–1.82 Å, 6 Ba at 2.73–3.47 Å
N ×4 at 0.1474 0.7906 0.8861; neighbours 1 Si at 1.75 Å, 5 Ba at 2.61–3.03 Å
Volume 240.5 Å³ per formula unit, formation energy -1.032 eV/atom

---

SbClF8
Space group P-1 (No. 2), 20 atoms in the conventional cell
Cell: a = 5.106 Å, b = 5.526 Å, c = 10.438 Å, α = 91.45 °, β = 94.54 °, γ = 91.71 °
Sb ×1 at 0.0000 0.0000 0.0000; neighbours 6 F at 1.87–1.91 Å
Sb ×1 at 0.0000 0.0000 0.5000; neighbours 6 F at 1.87–1.91 Å
Cl ×2 at 0.5760 0.5985 0.7486; neighbours 2 F at 1.56 Å
F ×2 at 0.7253 0.0666 0.1021; neighbours 1 Sb at 1.87 Å
F ×2 at 0.6830 0.9749 0.3974; neighbours 1 Sb at 1.87 Å
F ×2 at 0.3967 0.4603 0.8383; neighbours 1 Cl at 1.56 Å
F ×2 at 0.4129 0.5296 0.6197; neighbours 1 Cl at 1.56 Å
F ×2 at 0.8207 0.7077 0.9362; neighbours 1 Sb at 1.91 Å
F ×2 at 0.8597 0.7983 0.6252; neighbours 1 Sb at 1.91 Å
F ×2 at 0.8361 0.1688 0.8650; neighbours 1 Sb at 1.87 Å
F ×2 at 0.8854 0.2753 0.5837; neighbours 1 Sb at 1.87 Å
Volume 146.6 Å³ per formula unit, formation energy -1.688 eV/atom